Crystal structure (computed, machine-learned potential, ±0.03 eV per atom)

### Na2SnTaSi2PO12
Space group Cc (No. 9), 76 atoms in the conventional cell
Cell: a = 15.252 Å, b = 8.838 Å, c = 8.965 Å, β = 125.09 °
Na ×4 at 0.6824 0.5578 0.7559; neighbours 8 O at 2.35–3.04 Å
Na ×4 at 0.7564 0.7679 0.4945; neighbours 6 O at 2.36–2.58 Å
Ta ×4 at 0.8924 0.7492 0.9321; neighbours 6 O at 1.91–2.08 Å
Si ×4 at 0.0004 0.9582 0.7557; neighbours 4 O at 1.60–1.64 Å
Si ×4 at 0.3523 0.8957 0.7428; neighbours 4 O at 1.58–1.64 Å
Sn ×4 at 0.1056 0.2506 0.0644; neighbours 6 O at 1.93–2.07 Å
P ×4 at 0.6454 0.8986 0.7535; neighbours 4 O at 1.51–1.55 Å
O ×4 at 0.6577 0.8627 0.9292; neighbours 1 P at 1.51 Å, 1 Sn at 2.05 Å
O ×4 at 0.5828 0.5531 0.9379; neighbours 1 Si at 1.61 Å, 1 Sn at 2.00 Å, 2 Na at 2.53–2.80 Å
O ×4 at 0.4633 0.8351 0.9109; neighbours 1 Si at 1.58 Å, 1 Sn at 1.93 Å
O ×4 at 0.3392 0.1369 0.0510; neighbours 1 Si at 1.64 Å, 1 Ta at 1.94 Å, 1 Na at 2.44 Å
O ×4 at 0.4322 0.4228 0.0850; neighbours 1 Si at 1.64 Å, 1 Ta at 1.91 Å
O ×4 at 0.5389 0.1663 0.0881; neighbours 1 P at 1.55 Å, 1 Ta at 1.97 Å, 1 Na at 3.04 Å
O ×4 at 0.2569 0.1780 0.2472; neighbours 1 Si at 1.62 Å, 1 Sn at 2.02 Å, 2 Na at 2.36–2.40 Å
O ×4 at 0.0782 0.1478 0.2346; neighbours 1 Si at 1.60 Å, 1 Sn at 2.02 Å, 2 Na at 2.35–2.58 Å
O ×4 at 0.6548 0.9327 0.2408; neighbours 1 P at 1.51 Å, 1 Sn at 2.07 Å, 1 Na at 2.38 Å
O ×4 at 0.7335 0.8154 0.7503; neighbours 1 P at 1.55 Å, 1 Ta at 2.08 Å, 2 Na at 2.42–2.54 Å
O ×4 at 0.9161 0.8587 0.7690; neighbours 1 Si at 1.62 Å, 1 Ta at 1.95 Å, 1 Na at 2.40 Å
O ×4 at 0.3439 0.0798 0.7572; neighbours 1 Si at 1.64 Å, 1 Ta at 1.98 Å, 2 Na at 2.46–2.54 Å
Volume 247.2 Å³ per formula unit, formation energy -51.70 eV per formula unit